## Relaxed crystal structures (computed, from a machine-learned potential, ±1.2 kcal/mol per atom)

Li4Co3Fe3Sb2O16
Space group Cm (No. 8), 56 atoms in the conventional cell
Cell: a = 10.009 Å, b = 5.780 Å, c = 9.426 Å, β = 91.20 °
Li ×2 at 0.6613 0.0000 0.9057; neighbours 4 O at 1.88–1.95 Å
Li ×2 at 0.0057 0.0000 0.9927; neighbours 4 O at 1.77–1.94 Å
Li ×2 at 0.0081 0.0000 0.4912; neighbours 4 O at 1.75–1.98 Å
Li ×2 at 0.3283 0.0000 0.3990; neighbours 4 O at 1.90–2.00 Å
Fe ×2 at 0.8314 0.0000 0.2135; neighbours 6 O at 1.94–2.04 Å
Fe ×4 at 0.4161 0.7551 0.7140; neighbours 6 O at 1.93–2.07 Å
Co ×4 at 0.5858 0.7557 0.2140; neighbours 6 O at 1.88–1.99 Å
Co ×2 at 0.1730 0.0000 0.7146; neighbours 6 O at 1.88–2.00 Å
Sb ×2 at 0.6660 0.0000 0.4856; neighbours 6 O at 1.95–2.05 Å
Sb ×2 at 0.3320 0.0000 0.9911; neighbours 6 O at 1.96–2.03 Å
O ×4 at 0.5860 0.7481 0.5969; neighbours 1 Li at 1.90 Å, 1 Sb at 1.97 Å, 1 Co at 2.00 Å, 1 Fe at 2.05 Å
O ×2 at 0.5171 0.0000 0.3325; neighbours 2 Co at 1.94 Å, 1 Li at 2.00 Å, 1 Sb at 2.05 Å
O ×2 at 0.6611 0.0000 0.1101; neighbours 2 Co at 1.88 Å, 1 Li at 1.93 Å, 1 Fe at 1.95 Å
O ×2 at 0.0067 0.0000 0.3056; neighbours 1 Li at 1.75 Å, 2 Co at 1.89 Å, 1 Fe at 1.94 Å
O ×2 at 0.0078 0.0000 0.8054; neighbours 1 Li at 1.77 Å, 1 Co at 1.88 Å, 2 Fe at 1.93 Å
O ×4 at 0.7352 0.7720 0.3422; neighbours 1 Li at 1.90 Å, 1 Co at 1.91 Å, 1 Sb at 2.02 Å, 1 Fe at 2.04 Å
O ×2 at 0.1645 0.0000 0.1027; neighbours 1 Li at 1.88 Å, 2 Co at 1.99 Å, 1 Sb at 2.00 Å
O ×2 at 0.8356 0.0000 0.5903; neighbours 1 Sb at 1.95 Å, 1 Li at 1.98 Å, 2 Fe at 2.04 Å
O ×4 at 0.2524 0.7803 0.8435; neighbours 1 Co at 1.92 Å, 1 Li at 1.95 Å, 1 Sb at 2.03 Å, 1 Fe at 2.07 Å
O ×2 at 0.3305 0.0000 0.6050; neighbours 1 Co at 1.90 Å, 2 Fe at 1.94 Å, 1 Li at 1.94 Å
O ×4 at 0.4198 0.7470 0.0956; neighbours 1 Li at 1.94 Å, 1 Sb at 1.96 Å, 1 Co at 1.98 Å, 1 Fe at 2.02 Å
O ×2 at 0.4802 0.0000 0.8505; neighbours 1 Li at 1.88 Å, 2 Fe at 2.01 Å, 1 Sb at 2.01 Å
Volume 272.6 Å³ per formula unit, formation energy -1134 kcal/mol

---

CeRh3B2
Space group P6/mmm (No. 191), 6 atoms in the conventional cell
Cell: a = 5.432 Å, c = 3.109 Å
Ce ×1 at 0.0000 0.0000 0.0000; neighbours 2 Ce at 3.11 Å, 12 Rh at 3.13 Å, 6 B at 3.14 Å
B ×2 at 0.3333 0.6667 0.0000; neighbours 6 Rh at 2.21 Å, 3 Ce at 3.14 Å
Rh ×3 at 0.5000 0.0000 0.5000; neighbours 4 B at 2.21 Å, 6 Rh at 2.72–3.11 Å, 4 Ce at 3.13 Å
Volume 79.5 Å³ per formula unit, formation energy -99 kcal/mol